## Crystal structure (computed, ±5 kJ/mol per atom)

BaMg14Cd
Space group Amm2 (No. 38), 32 atoms in the conventional cell
Cell: a = 10.489 Å, b = 6.489 Å, c = 11.690 Å
Ba ×2 at 0.5000 0.5000 0.6877; neighbours 2 Cd at 3.27 Å, 14 Mg at 3.31–4.37 Å
Mg ×2 at 0.0000 0.5000 0.6661; neighbours 12 Mg at 3.15–3.35 Å
Mg ×2 at 0.0000 0.0000 0.6654; neighbours 12 Mg at 3.15–3.38 Å
Mg ×4 at 0.5000 0.7519 0.4349; neighbours 1 Cd at 2.99 Å, 8 Mg at 3.20–3.44 Å, 2 Ba at 3.31–3.38 Å
Mg ×4 at 0.0000 0.7407 0.4143; neighbours 12 Mg at 3.08–3.38 Å
Mg ×8 at 0.2387 0.7513 0.5769; neighbours 10 Mg at 3.14–3.47 Å, 1 Cd at 3.30 Å, 1 Ba at 3.44 Å
Mg ×4 at 0.2306 0.0000 0.3387; neighbours 11 Mg at 3.08–3.47 Å, 1 Ba at 3.33 Å
Mg ×4 at 0.2659 0.5000 0.3240; neighbours 1 Cd at 3.18 Å, 11 Mg at 3.22–3.39 Å, 2 Ba at 4.37 Å
Cd ×2 at 0.5000 0.0000 0.6506; neighbours 8 Mg at 2.99–3.30 Å, 2 Ba at 3.27 Å
Volume 397.8 Å³ per formula unit, formation energy 79 kJ/mol

* * *

## Crystal structures (±0.05 eV/atom)

### BaMg6Cd
Space group Pmc2_1 (No. 26), 16 atoms in the conventional cell
Cell: a = 4.938 Å, b = 6.300 Å, c = 14.208 Å
Ba ×2 at 0.5000 0.2511 0.2880
Mg ×2 at 0.5000 0.9900 0.0675
Mg ×2 at 0.5000 0.5102 0.0662
Mg ×2 at 0.5000 0.2482 0.8804
Mg ×2 at 0.0000 0.9916 0.9386
Mg ×2 at 0.0000 0.5027 0.9372
Mg ×2 at 0.0000 0.2493 0.7061
Cd ×2 at 0.0000 0.2500 0.1160
Volume 221.0 Å³ per formula unit, formation energy 0.024 eV/atom

---

### BaMg6CdO8
Space group P1 (No. 1), 16 atoms in the conventional cell
Cell: a = 4.116 Å, b = 4.116 Å, c = 12.247 Å, α = 90.38 °, β = 90.13 °, γ = 90.00 °
Ba ×1 at 0.0028 0.0087 0.0460
Mg ×1 at 0.5020 0.5064 0.9139
Mg ×1 at 0.4988 0.4961 0.4748
Mg ×1 at 0.9978 0.4936 0.3129
Mg ×1 at 0.0010 0.5035 0.7611
Mg ×1 at 0.4980 0.9929 0.3129
Mg ×1 at 0.5010 0.0035 0.7611
Cd ×1 at 0.9994 0.9976 0.5466
O ×1 at 0.9976 0.9923 0.2698
O ×1 at 0.0008 0.0028 0.7252
O ×1 at 0.4977 0.4927 0.3047
O ×1 at 0.5010 0.5033 0.7510
O ×1 at 0.0021 0.5072 0.9303
O ×1 at 0.9989 0.4964 0.4797
O ×1 at 0.5022 0.0068 0.9303
O ×1 at 0.4989 0.9962 0.4797
Volume 207.5 Å³ per formula unit, formation energy -2.645 eV/atom

---

### BaMg14CdO16
Space group P1 (No. 1), 32 atoms in the conventional cell
Cell: a = 4.157 Å, b = 8.287 Å, c = 10.782 Å, α = 90.10 °, β = 90.43 °, γ = 90.00 °
Ba ×1 at 0.9920 0.9991 0.9500
Mg ×1 at 0.0018 0.0002 0.4754
Mg ×1 at 0.0020 0.5002 0.4770
Mg ×1 at 0.4946 0.7517 0.0956
Mg ×1 at 0.4947 0.2469 0.0957
Mg ×1 at 0.5020 0.7504 0.4762
Mg ×1 at 0.5020 0.2501 0.4762
Mg ×1 at 0.4979 0.9997 0.2734
Mg ×1 at 0.4982 0.4998 0.2795
Mg ×1 at 0.5051 0.0007 0.6672
Mg ×1 at 0.5058 0.5007 0.6752
Mg ×1 at 0.9981 0.7526 0.2765
Mg ×1 at 0.9981 0.2470 0.2766
Mg ×1 at 0.0058 0.7477 0.6707
Mg ×1 at 0.0059 0.2536 0.6707
Cd ×1 at 0.9935 0.4992 0.0336
O ×1 at 0.9983 0.9998 0.2923
O ×1 at 0.9984 0.4998 0.2906
O ×1 at 0.0058 0.0007 0.6868
O ×1 at 0.0060 0.5007 0.6835
O ×1 at 0.4982 0.7502 0.2819
O ×1 at 0.4982 0.2494 0.2820
O ×1 at 0.5061 0.7528 0.6845
O ×1 at 0.5061 0.2487 0.6843
O ×1 at 0.4939 0.9993 0.0749
O ×1 at 0.4945 0.4993 0.0831
O ×1 at 0.5020 0.0002 0.4824
O ×1 at 0.5021 0.5003 0.4835
O ×1 at 0.9943 0.7506 0.0773
O ×1 at 0.9943 0.2480 0.0775
O ×1 at 0.0021 0.7504 0.4830
O ×1 at 0.0021 0.2501 0.4830
Volume 371.4 Å³ per formula unit, formation energy -2.839 eV/atom

---

### BaMg14CdO16
Space group Amm2 (No. 38), 64 atoms in the conventional cell
Cell: a = 4.261 Å, b = 12.522 Å, c = 12.492 Å
Ba ×2 at 0.5000 0.0000 0.9823
Mg ×4 at 0.5000 0.2448 0.2459
Mg ×4 at 0.0000 0.3543 0.3602
Mg ×4 at 0.0000 0.1266 0.1362
Mg ×4 at 0.0000 0.1307 0.6225
Mg ×4 at 0.0000 0.8761 0.3738
Mg ×4 at 0.5000 0.2449 0.4980
Mg ×2 at 0.5000 0.0000 0.2514
Mg ×2 at 0.5000 0.0000 0.7383
Cd ×2 at 0.5000 0.0000 0.4966
O ×4 at 0.5000 0.3641 0.6353
O ×4 at 0.5000 0.1280 0.3701
O ×4 at 0.5000 0.6482 0.3589
O ×4 at 0.5000 0.8704 0.6295
O ×4 at 0.0000 0.2462 0.4950
O ×2 at 0.0000 0.0000 0.2656
O ×2 at 0.0000 0.0000 0.7625
O ×2 at 0.0000 0.0000 0.0467
O ×4 at 0.0000 0.7468 0.7449
O ×2 at 0.0000 0.0000 0.5111
Volume 333.3 Å³ per formula unit, formation energy -2.803 eV/atom